## Crystal structure (calculated, ±0.05 eV per atom)

### Mg149Er
Space group P-6m2 (No. 187), 150 atoms in the conventional cell
Cell: a = 15.909 Å, c = 15.570 Å
Er ×1 at 0.3333 0.6667 0.0000
Mg ×3 at 0.9333 0.8665 0.0000
Mg ×3 at 0.7347 0.8674 0.0000
Mg ×6 at 0.5345 0.8705 0.0000
Mg ×6 at 0.3335 0.0668 0.0000
Mg ×3 at 0.5347 0.0694 0.0000
Mg ×3 at 0.7332 0.2668 0.0000
Mg ×6 at 0.5974 0.7987 0.1649
Mg ×2 at 0.0000 0.0000 0.1664
Mg ×12 at 0.0005 0.7996 0.1666
Mg ×6 at 0.8000 0.2000 0.1671
Mg ×6 at 0.6004 0.2008 0.1674
Mg ×12 at 0.4009 0.0020 0.1675
Mg ×6 at 0.4009 0.8017 0.1684
Mg ×6 at 0.1334 0.8666 0.3331
Mg ×6 at 0.9334 0.8668 0.3331
Mg ×12 at 0.5337 0.6668 0.3333
Mg ×12 at 0.9332 0.6668 0.3337
Mg ×6 at 0.7334 0.2666 0.3338
Mg ×6 at 0.5335 0.0670 0.3340
Mg ×2 at 0.3333 0.6667 0.3346
Mg ×3 at 0.6000 0.8000 0.5000
Mg ×3 at 0.4001 0.8003 0.5000
Mg ×6 at 0.0002 0.8005 0.5000
Mg ×1 at 0.0000 0.0000 0.5000
Mg ×6 at 0.3999 0.0000 0.5000
Mg ×3 at 0.8001 0.1999 0.5000
Mg ×3 at 0.6000 0.2001 0.5000
Volume 3412.6 Å³ per formula unit, formation energy -0.02 eV per formula unit
Same arrangement of atoms: CaMg149, Mg149Sn, Mg149Rh, Mg149In